## Relaxed crystal structure (computed, ±5 kJ/mol per atom)

### FeH24C8P2NS4ClO4
Space group P-1 (No. 2), 90 atoms in the conventional cell
Cell: a = 6.992 Å, b = 8.636 Å, c = 16.415 Å, α = 96.08 °, β = 94.17 °, γ = 90.31 °
Fe ×2 at 0.2502 0.8349 0.7569; neighbours 1 Cl at 2.30 Å, 4 S at 2.45–2.57 Å
P ×2 at 0.1842 0.6768 0.9071; neighbours 2 O at 1.58 Å, 2 S at 1.98–1.99 Å
P ×2 at 0.2673 0.7807 0.5711; neighbours 2 O at 1.59 Å, 2 S at 1.98 Å
H ×2 at 0.4099 0.9191 0.0426; neighbours 1 C at 1.09 Å
H ×2 at 0.2468 0.9762 0.9627; neighbours 1 C at 1.09 Å
H ×2 at 0.1702 0.9699 0.0633; neighbours 1 C at 1.09 Å
H ×2 at 0.1840 0.2983 0.9649; neighbours 1 C at 1.09 Å
H ×2 at 0.2788 0.4633 0.0294; neighbours 1 C at 1.09 Å
H ×2 at 0.3897 0.3979 0.9373; neighbours 1 C at 1.09 Å
H ×2 at 0.3812 0.4681 0.5649; neighbours 1 C at 1.09 Å
H ×2 at 0.1265 0.4608 0.5456; neighbours 1 C at 1.09 Å
H ×2 at 0.2763 0.4092 0.4639; neighbours 1 C at 1.09 Å
H ×2 at 0.1262 0.0974 0.5693; neighbours 1 C at 1.09 Å
H ×2 at 0.2929 0.1432 0.4975; neighbours 1 C at 1.09 Å
H ×2 at 0.3782 0.0948 0.5971; neighbours 1 C at 1.09 Å
H ×2 at 0.3876 0.5069 0.2789; neighbours 1 C at 1.09 Å
H ×2 at 0.5183 0.6853 0.2798; neighbours 1 C at 1.09 Å
H ×2 at 0.3939 0.6466 0.3676; neighbours 1 C at 1.09 Å
H ×2 at 0.0431 0.5091 0.2726; neighbours 1 C at 1.09 Å
H ×2 at 0.0571 0.6473 0.3620; neighbours 1 C at 1.09 Å
H ×2 at 0.9200 0.6901 0.2706; neighbours 1 C at 1.09 Å
H ×2 at 0.2316 0.8884 0.3635; neighbours 1 C at 1.09 Å
H ×2 at 0.0955 0.9275 0.2717; neighbours 1 C at 1.09 Å
H ×2 at 0.3521 0.9261 0.2752; neighbours 1 C at 1.09 Å
H ×2 at 0.0847 0.7433 0.1525; neighbours 1 C at 1.09 Å
H ×2 at 0.2061 0.5631 0.1550; neighbours 1 C at 1.09 Å
H ×2 at 0.3414 0.7409 0.1578; neighbours 1 C at 1.09 Å
C ×2 at 0.2612 0.9156 0.0177; neighbours 3 H at 1.09 Å, 1 O at 1.44 Å
C ×2 at 0.2546 0.4109 0.9663; neighbours 3 H at 1.09 Å, 1 O at 1.44 Å
C ×2 at 0.2621 0.4847 0.5203; neighbours 3 H at 1.09 Å, 1 O at 1.44 Å
C ×2 at 0.2672 0.0734 0.5469; neighbours 3 H at 1.09 Å, 1 O at 1.44 Å
C ×2 at 0.3934 0.6302 0.3010; neighbours 3 H at 1.09 Å, 1 N at 1.49 Å
C ×2 at 0.0459 0.6322 0.2952; neighbours 3 H at 1.09 Å, 1 N at 1.49 Å
C ×2 at 0.2251 0.8751 0.2967; neighbours 3 H at 1.09 Å, 1 N at 1.49 Å
C ×2 at 0.2126 0.6867 0.1759; neighbours 3 H at 1.09 Å, 1 N at 1.49 Å
S ×2 at 0.4336 0.6908 0.8565; neighbours 1 P at 1.99 Å, 1 Fe at 2.45 Å
S ×2 at 0.9751 0.7641 0.8390; neighbours 1 P at 1.98 Å, 1 Fe at 2.53 Å
S ×2 at 0.0314 0.7838 0.6313; neighbours 1 P at 1.98 Å, 1 Fe at 2.48 Å
S ×2 at 0.4962 0.7800 0.6492; neighbours 1 P at 1.98 Å, 1 Fe at 2.57 Å
N ×2 at 0.2190 0.7059 0.2672; neighbours 4 C at 1.49 Å
Cl ×2 at 0.2928 0.0970 0.7958; neighbours 1 Fe at 2.30 Å
O ×2 at 0.1998 0.7549 0.9996; neighbours 1 C at 1.44 Å, 1 P at 1.59 Å
O ×2 at 0.1260 0.5049 0.9202; neighbours 1 C at 1.44 Å, 1 P at 1.58 Å
O ×2 at 0.2653 0.6416 0.4989; neighbours 1 C at 1.44 Å, 1 P at 1.60 Å
O ×2 at 0.2729 0.9139 0.5116; neighbours 1 C at 1.44 Å, 1 P at 1.59 Å
Volume 491.4 Å³ per formula unit, formation energy -1943 kJ/mol